Relaxed crystal structures (computed, machine-learned potential, ±3 kJ/mol per atom)

### LiSb2F7
Space group Pnma (No. 62), 40 atoms in the conventional cell
Cell: a = 8.596 Å, b = 14.354 Å, c = 4.678 Å
Li ×4 at 0.4228 0.7500 0.3631; neighbours 5 F at 1.90–1.96 Å
Sb ×8 at 0.6101 0.9001 0.7985; neighbours 4 F at 1.93–2.28 Å
F ×8 at 0.4996 0.8436 0.1120; neighbours 1 Li at 1.90 Å, 1 Sb at 1.93 Å
F ×8 at 0.8016 0.8470 0.9455; neighbours 1 Sb at 1.94 Å, 1 Li at 1.96 Å
F ×8 at 0.6502 0.9985 0.0950; neighbours 1 Sb at 2.01 Å
F ×4 at 0.5885 0.7500 0.6414; neighbours 1 Li at 1.93 Å, 2 Sb at 2.28 Å
Volume 144.3 Å³ per formula unit, formation energy -2490 kJ/mol

### LiScF2
Space group P1 (No. 1), 16 atoms in the conventional cell
Cell: a = 6.169 Å, b = 6.747 Å, c = 6.952 Å, α = 61.00 °, β = 71.30 °, γ = 89.90 °
Li ×1 at 0.8666 0.9607 0.2783; neighbours 3 F at 1.94–2.13 Å
Li ×1 at 0.8849 0.4910 0.2217; neighbours 3 F at 1.93–2.11 Å
Li ×1 at 0.3714 0.2179 0.7549; neighbours 2 F at 1.96 Å
Li ×1 at 0.8744 0.9482 0.7514; neighbours 2 F at 1.93 Å
Sc ×1 at 0.3163 0.7221 0.2464; neighbours 5 F at 2.10–2.28 Å
Sc ×1 at 0.4346 0.2182 0.2536; neighbours 5 F at 2.10–2.29 Å
Sc ×1 at 0.8751 0.4679 0.7488; neighbours 4 F at 2.06–2.16 Å
Sc ×1 at 0.3749 0.7461 0.7514; neighbours 6 F at 2.14–2.45 Å
F ×1 at 0.1951 0.0216 0.2207; neighbours 1 Li at 1.94 Å, 2 Sc at 2.10–2.12 Å
F ×1 at 0.5003 0.8717 0.3785; neighbours 1 Li at 2.13 Å, 3 Sc at 2.15–2.17 Å
F ×1 at 0.5186 0.3899 0.8559; neighbours 1 Li at 1.97 Å, 3 Sc at 2.06–2.41 Å
F ×1 at 0.5588 0.4947 0.2725; neighbours 1 Li at 1.93 Å, 2 Sc at 2.10–2.13 Å
F ×1 at 0.7474 0.7889 0.6325; neighbours 2 Li at 1.93–2.01 Å, 2 Sc at 2.14–2.16 Å
F ×1 at 0.2469 0.4981 0.1246; neighbours 1 Li at 2.11 Å, 3 Sc at 2.15–2.17 Å
F ×1 at 0.0038 0.6700 0.8668; neighbours 2 Li at 1.94–2.01 Å, 2 Sc at 2.14–2.16 Å
F ×1 at 0.2310 0.4928 0.6421; neighbours 1 Li at 1.96 Å, 3 Sc at 2.06–2.45 Å
Volume 58.9 Å³ per formula unit, formation energy -1026 kJ/mol

### Li2SiF6
Space group P321 (No. 150), 27 atoms in the conventional cell
Cell: a = 8.121 Å, c = 4.483 Å
Li ×3 at 0.2966 0.0000 0.0000; neighbours 6 F at 1.92–2.08 Å
Li ×3 at 0.6315 0.0000 0.5000; neighbours 6 F at 1.96–2.12 Å
Si ×1 at 0.0000 0.0000 0.5000; neighbours 6 F at 1.68 Å
Si ×2 at 0.6667 0.3333 0.0123; neighbours 6 F at 1.68 Å
F ×6 at 0.9058 0.8033 0.2873; neighbours 1 Si at 1.68 Å, 2 Li at 1.92–2.12 Å
F ×6 at 0.5822 0.4449 0.2266; neighbours 1 Si at 1.68 Å, 2 Li at 1.96–2.08 Å
F ×6 at 0.2264 0.7565 0.2015; neighbours 1 Si at 1.68 Å, 2 Li at 1.98–2.08 Å
Volume 85.3 Å³ per formula unit, formation energy -2974 kJ/mol